## Relaxed crystal structures (computed, ±1.2 kcal/mol per atom)

### PdH2S4O14
Space group P2_1/c (No. 14), 42 atoms in the conventional cell
Cell: a = 9.245 Å, b = 6.801 Å, c = 9.170 Å, β = 117.33 °
H ×4; neighbours 1 O at 1.00 Å
Pd ×2; neighbours 6 O at 2.19–2.21 Å
S ×4; neighbours 4 O at 1.43–1.65 Å
S ×4; neighbours 4 O at 1.41–1.59 Å
O ×4; neighbours 1 S at 1.44 Å, 1 Pd at 2.21 Å
O ×4; neighbours 1 S at 1.43 Å
O ×4; neighbours 1 S at 1.44 Å, 1 Pd at 2.19 Å
O ×4; neighbours 1 H at 1.00 Å, 1 S at 1.52 Å
O ×4; neighbours 1 S at 1.41 Å
O ×4; neighbours 1 S at 1.43 Å, 1 Pd at 2.20 Å
O ×4; neighbours 2 S at 1.59–1.65 Å
Volume 256.1 Å³ per formula unit, formation energy -596 kcal/mol

### RbPrH8S2O12
Space group P2_1/c (No. 14), 96 atoms in the conventional cell
Cell: a = 6.584 Å, b = 18.717 Å, c = 8.649 Å, β = 96.32 °
Rb ×4; neighbours 11 O at 2.94–3.58 Å
Pr ×4; neighbours 9 O at 2.40–2.60 Å
H ×4; neighbours 1 O at 0.98 Å
H ×4; neighbours 1 O at 0.98 Å
H ×4; neighbours 1 O at 0.97 Å
H ×4; neighbours 1 O at 0.98 Å
H ×4; neighbours 1 O at 0.98 Å
H ×4; neighbours 1 O at 0.97 Å
H ×4; neighbours 1 O at 0.97 Å
H ×4; neighbours 1 O at 0.97 Å
S ×4; neighbours 4 O at 1.45–1.50 Å
S ×4; neighbours 4 O at 1.47–1.48 Å
O ×4; neighbours 1 S at 1.47 Å, 1 Pr at 2.44 Å, 2 Rb at 3.22–3.58 Å
O ×4; neighbours 1 S at 1.50 Å, 1 Pr at 2.51 Å
O ×4; neighbours 1 S at 1.45 Å
O ×4; neighbours 1 S at 1.48 Å, 1 Pr at 2.60 Å, 1 Rb at 3.20 Å
O ×4; neighbours 1 S at 1.48 Å, 1 Pr at 2.55 Å, 2 Rb at 2.94–3.48 Å
O ×4; neighbours 1 S at 1.47 Å, 1 Pr at 2.40 Å, 1 Rb at 3.52 Å
O ×4; neighbours 1 S at 1.48 Å, 1 Pr at 2.54 Å, 2 Rb at 2.96–3.06 Å
O ×4; neighbours 1 S at 1.47 Å, 1 Rb at 3.33 Å
O ×4; neighbours 2 H at 0.98 Å, 1 Pr at 2.48 Å, 1 Rb at 3.07 Å
O ×4; neighbours 2 H at 0.97 Å, 1 Pr at 2.54 Å
O ×4; neighbours 2 H at 0.97 Å, 1 Pr at 2.47 Å
O ×4; neighbours 2 H at 0.97 Å, 1 Rb at 2.97 Å
Volume 264.8 Å³ per formula unit, formation energy -963 kcal/mol

### PrHSO5
Space group P2_1/c (No. 14), 32 atoms in the conventional cell
Cell: a = 4.478 Å, b = 12.448 Å, c = 7.021 Å, β = 111.40 °
Pr ×4; neighbours 9 O at 2.39–2.75 Å
H ×4; neighbours 1 O at 0.97 Å
S ×4; neighbours 4 O at 1.45–1.50 Å
O ×4; neighbours 1 S at 1.45 Å, 1 Pr at 2.50 Å
O ×4; neighbours 1 S at 1.50 Å, 2 Pr at 2.54 Å
O ×4; neighbours 1 S at 1.46 Å, 1 Pr at 2.39 Å
O ×4; neighbours 1 S at 1.47 Å, 2 Pr at 2.61–2.75 Å
O ×4; neighbours 1 H at 0.97 Å, 3 Pr at 2.43–2.53 Å
Volume 91.1 Å³ per formula unit, formation energy -437 kcal/mol

### PrHSe2O6
Space group Pca2_1 (No. 29), 80 atoms in the conventional cell
Cell: a = 8.319 Å, b = 7.018 Å, c = 18.848 Å
Pr ×4; neighbours 10 O at 2.44–2.72 Å
Pr ×4; neighbours 10 O at 2.46–2.72 Å
H ×4; neighbours 1 O at 0.99 Å
H ×4; neighbours 1 O at 1.01 Å
Se ×4; neighbours 3 O at 1.67–1.72 Å
Se ×4; neighbours 3 O at 1.67–1.77 Å
Se ×4; neighbours 3 O at 1.66–1.77 Å
Se ×4; neighbours 3 O at 1.67–1.73 Å
O ×4; neighbours 1 Se at 1.70 Å, 2 Pr at 2.48–2.50 Å
O ×4; neighbours 1 Se at 1.72 Å, 3 Pr at 2.50–2.68 Å
O ×4; neighbours 1 Se at 1.67 Å, 2 Pr at 2.49–2.72 Å
O ×4; neighbours 1 Se at 1.67 Å, 2 Pr at 2.46–2.57 Å
O ×4; neighbours 1 Se at 1.67 Å, 1 Pr at 2.68 Å
O ×4; neighbours 1 H at 0.99 Å, 1 Se at 1.77 Å
O ×4; neighbours 1 H at 1.01 Å, 1 Se at 1.77 Å
O ×4; neighbours 1 Se at 1.67 Å, 2 Pr at 2.44–2.51 Å
O ×4; neighbours 1 Se at 1.66 Å, 1 Pr at 2.65 Å
O ×4; neighbours 1 Se at 1.67 Å, 2 Pr at 2.49–2.72 Å
O ×4; neighbours 1 Se at 1.70 Å, 2 Pr at 2.48–2.51 Å
O ×4; neighbours 1 Se at 1.73 Å, 3 Pr at 2.52–2.67 Å
Volume 137.6 Å³ per formula unit, formation energy -410 kcal/mol

### PtH8O6
Space group P1 (No. 1), 30 atoms in the conventional cell
Cell: a = 5.482 Å, b = 5.526 Å, c = 7.228 Å, α = 90.02 °, β = 93.76 °, γ = 95.98 °
H ×1; neighbours 1 O at 1.00 Å
H ×1; neighbours 1 O at 1.03 Å
H ×1; neighbours 1 O at 1.07 Å
H ×1; neighbours 1 O at 0.98 Å
H ×1; neighbours 1 O at 0.98 Å
H ×1; neighbours 1 O at 1.04 Å
H ×1; neighbours 1 O at 1.00 Å
H ×1; neighbours 1 O at 1.03 Å
H ×1; neighbours 1 O at 0.99 Å
H ×1; neighbours 1 O at 0.99 Å
H ×1; neighbours 1 O at 0.97 Å
H ×1; neighbours 1 O at 0.97 Å
H ×1; neighbours 1 O at 0.99 Å
H ×1; neighbours 1 O at 0.99 Å
H ×1; neighbours 1 O at 0.99 Å
H ×1; neighbours 1 O at 0.99 Å
Pt ×1; neighbours 6 O at 1.99–2.01 Å
Pt ×1; neighbours 6 O at 1.99–2.01 Å
O ×1; neighbours 2 H at 1.00–1.03 Å, 1 Pt at 2.00 Å
O ×1; neighbours 2 H at 0.98–1.07 Å, 1 Pt at 2.00 Å
O ×1; neighbours 2 H at 0.98–1.04 Å, 1 Pt at 2.01 Å
O ×1; neighbours 2 H at 1.00–1.03 Å, 1 Pt at 2.00 Å
O ×1; neighbours 1 H at 0.99 Å, 1 Pt at 2.01 Å
O ×1; neighbours 1 H at 0.99 Å, 1 Pt at 2.01 Å
O ×1; neighbours 1 H at 0.97 Å, 1 Pt at 1.99 Å
O ×1; neighbours 1 H at 0.97 Å, 1 Pt at 1.99 Å
O ×1; neighbours 1 H at 0.99 Å, 1 Pt at 1.99 Å
O ×1; neighbours 1 H at 0.99 Å, 1 Pt at 1.99 Å
O ×1; neighbours 1 H at 0.99 Å, 1 Pt at 1.99 Å
O ×1; neighbours 1 H at 0.99 Å, 1 Pt at 1.99 Å
Volume 108.6 Å³ per formula unit, formation energy -327 kcal/mol

### PtH8O6
Space group P1 (No. 1), 30 atoms in the conventional cell
Cell: a = 5.477 Å, b = 5.513 Å, c = 7.394 Å, α = 88.03 °, β = 86.41 °, γ = 82.66 °
H ×1; neighbours 1 O at 0.98 Å
H ×1; neighbours 1 O at 1.03 Å
H ×1; neighbours 1 O at 0.98 Å
H ×1; neighbours 1 O at 0.98 Å
H ×1; neighbours 1 O at 1.00 Å
H ×1; neighbours 1 O at 1.00 Å
H ×1; neighbours 1 O at 1.02 Å
H ×1; neighbours 1 O at 0.98 Å
H ×1; neighbours 1 O at 0.99 Å
H ×1; neighbours 1 O at 1.02 Å
H ×1; neighbours 1 O at 0.98 Å
H ×1; neighbours 1 O at 0.99 Å
H ×1; neighbours 1 O at 0.96 Å
H ×1; neighbours 1 O at 1.05 Å
H ×1; neighbours 1 O at 1.02 Å
H ×1; neighbours 1 O at 0.98 Å
Pt ×1; neighbours 6 O at 1.98–2.03 Å
Pt ×1; neighbours 6 O at 1.96–2.04 Å
O ×1; neighbours 1 H at 0.98 Å, 1 Pt at 1.98 Å
O ×1; neighbours 1 H at 0.98 Å, 1 Pt at 1.96 Å
O ×1; neighbours 2 H at 0.98–1.00 Å, 1 Pt at 2.03 Å
O ×1; neighbours 2 H at 1.00 Å, 1 Pt at 2.04 Å
O ×1; neighbours 1 H at 0.98 Å, 1 Pt at 1.97 Å
O ×1; neighbours 1 H at 0.99 Å, 1 Pt at 2.00 Å
O ×1; neighbours 2 H at 1.02 Å, 1 Pt at 2.04 Å
O ×1; neighbours 1 H at 0.98 Å, 1 Pt at 1.99 Å
O ×1; neighbours 1 H at 0.99 Å, 1 Pt at 1.96 Å
O ×1; neighbours 1 H at 0.96 Å, 1 Pt at 2.00 Å
O ×1; neighbours 2 H at 1.02–1.05 Å, 1 Pt at 2.03 Å
O ×1; neighbours 1 H at 0.98 Å, 1 Pt at 1.98 Å
Volume 110.4 Å³ per formula unit, formation energy -335 kcal/mol